# Crystal structures (calculated, machine-learned potential, ±3 kJ/mol per atom)

### FeGeS3
Space group C2/c (No. 15), 40 atoms in the conventional cell
Cell: a = 11.179 Å, b = 10.219 Å, c = 6.017 Å, β = 99.87 °
Fe ×4 at 0.0000 0.0866 0.7500
Fe ×4 at 0.0000 0.7407 0.7500
Ge ×8 at 0.8068 0.4007 0.7119
S ×8 at 0.5987 0.4117 0.6175
S ×8 at 0.8742 0.5903 0.8813
S ×8 at 0.8789 0.2254 0.9080
Volume 84.6 Å³ per formula unit, formation energy -164 kJ/mol

### Fe2GeS4
Space group Pnma (No. 62), 28 atoms in the conventional cell
Cell: a = 12.446 Å, b = 7.201 Å, c = 5.895 Å
Fe ×4 at 0.5000 0.5000 0.5000
Fe ×4 at 0.7711 0.2500 0.5069
Ge ×4 at 0.0889 0.2500 0.4176
S ×4 at 0.4272 0.2500 0.2434
S ×4 at 0.5927 0.2500 0.7104
S ×8 at 0.3325 0.9897 0.7481
Volume 132.1 Å³ per formula unit, formation energy -339 kJ/mol

# Crystal structure (±5 kJ/mol per atom)

ScFeGe
Space group P-62m (No. 189), 9 atoms in the conventional cell
Cell: a = 6.450 Å, c = 3.985 Å
Sc ×3 at 0.5744 0.0000 0.5000
Fe ×3 at 0.2235 0.0000 0.0000
Ge ×1 at 0.0000 0.0000 0.5000
Ge ×2 at 0.3333 0.6667 0.0000
Volume 47.9 Å³ per formula unit, formation energy -177 kJ/mol
Same arrangement of atoms: LiDyGe, MgDyGa, NaBaP, MgGdTl